## Crystal structure (computed, from a machine-learned potential, ±5 kJ/mol per atom)

### TiMnSi4
Space group P2 (No. 3), 18 atoms in the conventional cell
Cell: a = 4.532 Å, b = 12.750 Å, c = 4.564 Å, β = 119.39 °
Ti ×1 at 0.5000 0.2490 0.0000
Ti ×1 at 0.0000 0.5861 0.0000
Ti ×1 at 0.0000 0.0814 0.0000
Mn ×1 at 0.0000 0.9114 0.5000
Mn ×1 at 0.0000 0.4176 0.5000
Mn ×1 at 0.5000 0.7548 0.0000
Si ×2 at 0.3397 0.9142 0.1679
Si ×2 at 0.3322 0.4175 0.1717
Si ×2 at 0.8296 0.7520 0.6611
Si ×2 at 0.8228 0.2521 0.6589
Si ×2 at 0.3364 0.5844 0.6669
Si ×2 at 0.3334 0.0797 0.6564
Volume 76.6 Å³ per formula unit, formation energy -191 kJ/mol